R2Co17 in R-3m (No. 166): R = Ce, Pr, Nd, Sm, Tb, Dy and Ho (calculated, ±1.2 kcal/mol per atom)

| compound | a (Å) | c (Å) | volume per formula unit (Å³) | R–Co distance (Å) | formation energy from the elements (kcal/mol) |
| --- | --- | --- | --- | --- | --- |
| Ce2Co17 | 8.319 | 12.142 | 242.5 | 2.98 | -39 |
| Pr2Co17 | 8.362 | 12.182 | 245.9 | 3.01 | -26 |
| Nd2Co17 | 8.350 | 12.168 | 244.9 | 3.00 | -27 |
| Sm2Co17 | 8.324 | 12.137 | 242.8 | 2.99 | -32 |
| Tb2Co17 | 8.289 | 12.107 | 240.1 | 2.97 | -39 |
| Dy2Co17 | 8.278 | 12.098 | 239.3 | 2.96 | -40 |
| Ho2Co17 | 8.268 | 12.094 | 238.6 | 2.95 | -41 |